Relaxed crystal structure (computed, ±5 kJ/mol per atom)

### Pt4Ag
Space group R-3m (No. 166), 15 atoms in the conventional cell
Cell: a = 2.754 Å, c = 34.669 Å
Ag ×3 at 0.6667 0.3333 0.3333; neighbours 6 Ag at 2.75 Å, 6 Pt at 2.84 Å
Pt ×6 at 0.3333 0.6667 0.0678; neighbours 9 Pt at 2.75–2.79 Å, 3 Ag at 2.84 Å
Pt ×6 at 0.6667 0.3333 0.1339; neighbours 12 Pt at 2.75–2.79 Å
Volume 75.9 Å³ per formula unit, formation energy 2 kJ/mol
Same arrangement of atoms: RuCo4, FeCu4, NbAu4, ReCo4

---

Relaxed crystal structures

### Pt3Ag
Space group Pm-3m (No. 221), 4 atoms in the conventional cell
Cell: a = 3.933 Å
Ag ×1 at 0.0000 0.0000 0.0000; neighbours 12 Pt at 2.78 Å
Pt ×3 at 0.0000 0.5000 0.5000; neighbours 8 Pt at 2.78 Å, 4 Ag at 2.78 Å
Volume 60.8 Å³ per formula unit, formation energy 19 kJ/mol

---

### PtAg
Space group P-6m2 (No. 187), 2 atoms in the conventional cell
Cell: a = 2.757 Å, c = 4.736 Å
Ag ×1 at 0.3333 0.6667 0.5000; neighbours 6 Ag at 2.76 Å, 6 Pt at 2.85 Å
Pt ×1 at 0.0000 0.0000 0.0000; neighbours 6 Pt at 2.76 Å, 6 Ag at 2.85 Å
Volume 31.2 Å³ per formula unit, formation energy -4 kJ/mol

---

### Sc2PtAg
Space group Fm-3m (No. 225), 16 atoms in the conventional cell
Cell: a = 6.639 Å
Sc ×8 at 0.7500 0.2500 0.2500; neighbours 4 Ag at 2.87 Å, 4 Pt at 2.87 Å, 6 Sc at 3.32 Å
Ag ×4 at 0.0000 0.5000 0.5000; neighbours 8 Sc at 2.87 Å, 6 Pt at 3.32 Å
Pt ×4 at 0.5000 0.0000 0.0000; neighbours 8 Sc at 2.87 Å, 6 Ag at 3.32 Å
Volume 73.1 Å³ per formula unit, formation energy -290 kJ/mol

---

### Pt5AgSi
Space group P4/mmm (No. 123), 7 atoms in the conventional cell
Cell: a = 3.909 Å, c = 6.981 Å
Si ×1 at 0.0000 0.0000 0.5000; neighbours 8 Pt at 2.42 Å
Ag ×1 at 0.5000 0.5000 0.0000; neighbours 12 Pt at 2.76–2.84 Å
Pt ×4 at 0.0000 0.5000 0.2946; neighbours 2 Si at 2.42 Å, 7 Pt at 2.76–2.87 Å, 2 Ag at 2.84 Å
Pt ×1 at 0.0000 0.0000 0.0000; neighbours 4 Ag at 2.76 Å, 8 Pt at 2.84 Å
Volume 106.7 Å³ per formula unit, formation energy -157 kJ/mol